Rb3NaMgW2O8 polymorphs (computed, ±7 meV/atom)

1) P1, 251.5 Å³ per formula unit, energy above the lowest 0 meV/atom; a = 5.900 Å, b = 6.020 Å, c = 7.635 Å, α = 110.0 °, β = 97.3 °, γ = 92.8 °
   Rb: 8 to 9 O at 2.81–3.63 Å
   Na: 5 O at 2.41–3.02 Å
   Mg: 6 O at 2.05–2.20 Å
   W: 5 O at 1.78–2.59 Å
   O: 1 to 2 W at 1.78–2.59 Å, 0 to 1 Mg at 2.05–2.20 Å, 0 to 1 Na at 2.41–3.02 Å, 1 to 5 Rb at 2.81–3.63 Å
2) P1, 262.4 Å³ per formula unit, energy above the lowest 35 meV/atom; a = 5.890 Å, b = 5.890 Å, c = 8.509 Å, α = 82.1 °, β = 82.0 °, γ = 64.3 °
   Rb: 8 to 10 O at 2.55–3.49 Å
   Na: 4 O at 2.21–2.36 Å
   Mg: 3 O at 1.97–2.02 Å
   W: 4 to 5 O at 1.78–2.38 Å
   O: 1 to 2 W at 1.78–2.38 Å, 0 to 1 Na at 2.21–2.36 Å, 2 to 4 Rb at 2.55–3.49 Å, 0 to 1 Mg at 1.97–2.02 Å

---

Rb3Nb polymorphs

a) P6_3/mmc, 216.8 Å³ per formula unit, energy above the lowest 8 meV/atom; a = 8.594 Å, c = 6.779 Å
   Rb (0.356, 0.178, 0.750): 8 Rb at 4.00–4.59 Å, 4 Nb at 4.10–4.30 Å
   Nb (0.667, 0.333, 0.250): 12 Rb at 4.10–4.30 Å

b) I4/mmm, 211.2 Å³ per formula unit, energy above the lowest 0 meV/atom; a = 6.652 Å, c = 9.546 Å
   Rb (0.000, 0.500, 0.250): 4 Nb at 4.09 Å, 10 Rb at 4.09–4.77 Å
   Rb (0.000, 0.000, 0.500): 8 Rb at 4.09 Å, 6 Nb at 4.70–4.77 Å
   Nb (0.000, 0.000, 0.000): 14 Rb at 4.09–4.77 Å